# Mixtures of solids and their lowest-energy products at 0 K (calculated, machine-learned potential)

NiS + Sr → Ni + SrS   -388 ± 10 kJ/mol
HgO + CO2: no products of lower energy found
2 YBr3 + 2 Gd → Gd2Br3 + Y2Br3   -13 ± 19 kJ/mol
HfTe2 + Ga2Te3: no products of lower energy found
ErF3 + Tb: no products of lower energy found
CoF2 + TlF → TlCoF3   -18 ± 4 kJ/mol
Er2Te3 + MnTe: no products of lower energy found
YBr3 + TcBr4: no products of lower energy found
NdN + PrN: no products of lower energy found
5 SnS + 3 Np2S5 → 2 Np3S5 + 5 SnS2   -153 ± 70 kJ/mol

* * *

6 Tb2Te3 + 6 UTe3 ⟶ Tb5Te9 + TbTe3 + 6 TbUTe4
Formation energies (eV): Tb2Te3 -8.157; UTe3 -3.385; Tb5Te9 -21.033; TbTe3 -4.389; TbUTe4 -7.540.
ΔE = 1×(-21.033) + 1×(-4.389) + 6×(-7.540) − 6×(-8.157) − 6×(-3.385) ≈ -1.41 ± 1.2 eV

InF3 + La ⟶ In + LaF3
Formation energies (eV): InF3 -10.99; La 0.00; In 0.00; LaF3 -17.87.
ΔE = 1×(0.00) + 1×(-17.87) − 1×(-10.99) − 1×(0.00) = -6.88 ± 0.1 eV

AuCl3 + Tb ⟶ Au + TbCl3
Formation energies (eV): AuCl3 -1.25; Tb 0.00; Au 0.00; TbCl3 -10.49.
ΔE = 1×(0.00) + 1×(-10.49) − 1×(-1.25) − 1×(0.00) = -9.24 ± 0.1 eV

ScN + Zn: no products of lower energy found

BaO + Cr: no products of lower energy found

3 RuF4 + 4 Fe ⟶ 3 Ru + 4 FeF3
Formation energies (eV): RuF4 -8.230; Fe 0.000; Ru 0.000; FeF3 -10.328.
ΔE = 3×(0.000) + 4×(-10.328) − 3×(-8.230) − 4×(0.000) ≈ -16.62 ± 0.4 eV

MgI2 + GaI3: no products of lower energy found

9 ZrTe2 + 12 Gd ⟶ 12 GdTe + 2 Zr2Te + Zr5Te4
Formation energies (eV): ZrTe2 -3.0795; Gd 0.0000; GdTe -3.1437; Zr2Te -2.3773; Zr5Te4 -8.9779.
ΔE = 12×(-3.1437) + 2×(-2.3773) + 1×(-8.9779) − 9×(-3.0795) − 12×(0.0000) ≈ -23.74 ± 1.5 eV

* * *

NiF2 + PdF4: no products of lower energy found
PaCl5 + PCl5: no products of lower energy found
PbSe + Zn → Pb + ZnSe   -19 ± 3 kcal/mol